# Relaxed crystal structures (calculated, ±1.2 kcal/mol per atom)

### Na4LaYSiP2O12
Space group P1 (No. 1), 126 atoms in the conventional cell
Cell: a = 9.259 Å, b = 9.313 Å, c = 22.154 Å, α = 90.08 °, β = 90.44 °, γ = 119.68 °
Na: neighbours 4 to 8 O at 2.18–3.04 Å
La: neighbours 7 to 9 O at 2.28–2.92 Å
Y: neighbours 6 to 8 O at 2.16–2.82 Å
Si: neighbours 4 O at 1.61–1.66 Å
P: neighbours 4 O at 1.52–1.57 Å
O: neighbours 0 to 1 P at 1.52–1.57 Å, 0 to 2 Y at 2.16–2.82 Å, 1 to 4 Na at 2.18–3.04 Å, 0 to 1 Si at 1.61–1.66 Å, 0 to 2 La at 2.28–2.92 Å
Volume 276.6 Å³ per formula unit, formation energy −1451 kcal/mol

---

### Cr5S8
Space group C2/m (No. 12), 26 atoms in the conventional cell
Cell: a = 10.932 Å, b = 6.796 Å, c = 7.931 Å, β = 132.04 °
Cr ×2 at 0.5000 0.5000 0.5000; neighbours 6 S at 2.38–2.41 Å
Cr ×4 at 0.2297 0.5000 0.4887; neighbours 6 S at 2.32–2.41 Å
Cr ×4 at 0.0000 0.7248 0.0000; neighbours 6 S at 2.32–2.44 Å
S ×4 at 0.9800 0.0000 0.1779; neighbours 4 Cr at 2.41–2.44 Å
S ×4 at 0.5499 0.0000 0.8325; neighbours 3 Cr at 2.32 Å
S ×8 at 0.7118 0.2591 0.6716; neighbours 4 Cr at 2.37–2.41 Å
Volume 218.8 Å³ per formula unit, formation energy −255 kcal/mol

---

### LiH2N
Space group P-42_1m (No. 113), 8 atoms in the conventional cell
Cell: a = 3.573 Å, c = 4.756 Å
Li ×2 at 0.5000 0.5000 0.0000; neighbours 4 N at 2.07 Å
H ×4 at 0.1542 0.6542 0.6408; neighbours 1 N at 1.02 Å
N ×2 at 0.0000 0.5000 0.7801; neighbours 2 H at 1.02 Å, 4 Li at 2.07 Å
Volume 30.4 Å³ per formula unit, formation energy −48 kcal/mol

---

### PtN3O4
Space group P-1 (No. 2), 16 atoms in the conventional cell
Cell: a = 5.338 Å, b = 7.351 Å, c = 7.600 Å, α = 63.65 °, β = 87.73 °, γ = 73.33 °
Pt ×2 at 0.8749 0.3800 0.9380; neighbours 2 N at 1.92–1.95 Å, 2 O at 1.94 Å
N ×2 at 0.9694 0.0842 0.9869; neighbours 1 N at 1.11 Å, 1 Pt at 1.95 Å
N ×2 at 0.5657 0.4531 0.7712; neighbours 1 O at 1.16 Å, 1 Pt at 1.92 Å
N ×2 at 0.2000 0.1387 0.5298; neighbours 2 O at 1.19 Å
O ×2 at 0.8128 0.6691 0.9011; neighbours 2 Pt at 1.94 Å
O ×2 at 0.4687 0.3650 0.7130; neighbours 1 N at 1.16 Å
O ×2 at 0.0180 0.2696 0.5443; neighbours 1 N at 1.20 Å
O ×2 at 0.2556 0.9499 0.5942; neighbours 1 N at 1.19 Å
Volume 127.3 Å³ per formula unit, formation energy 35 kcal/mol

# Relaxed crystal structures (±0.03 eV per atom)

### Ca3Al2Si3O12
Space group Ia-3d (No. 230), 160 atoms in the conventional cell
Cell: a = 11.804 Å
Ca ×24 at 0.7500 0.8750 0.0000; neighbours 8 O at 2.32–2.48 Å
Al ×16 at 0.5000 0.5000 0.5000; neighbours 6 O at 1.92 Å
Si ×24 at 0.2500 0.6250 0.5000; neighbours 4 O at 1.64 Å
O ×96 at 0.2117 0.5988 0.2046; neighbours 1 Si at 1.64 Å, 1 Al at 1.92 Å, 2 Ca at 2.32–2.48 Å
Volume 205.6 Å³ per formula unit, formation energy -69.24 eV per formula unit
Same arrangement of atoms: Ca3Fe2Si3O12, Ca3W2Ge3O12, Li3Ti2P3O12, Li3Ni2Ge3O12

### Bi16O25
Space group P1 (No. 1), 41 atoms in the conventional cell
Cell: a = 9.540 Å, b = 9.543 Å, c = 9.552 Å, α = 108.06 °, β = 110.09 °, γ = 110.08 °
Bi ×1 at 0.0019 0.2542 0.5009; neighbours 6 O at 2.07–2.80 Å
Bi ×1 at 0.9846 0.7496 0.0101; neighbours 7 O at 2.15–2.86 Å
Bi ×1 at 0.5015 0.4893 0.7312; neighbours 6 O at 2.09–2.66 Å
Bi ×1 at 0.5141 0.0165 0.2515; neighbours 5 O at 2.05–2.63 Å
Bi ×1 at 0.7439 0.9958 0.9965; neighbours 7 O at 2.15–2.86 Å
Bi ×1 at 0.2536 0.2459 0.2463; neighbours 6 O at 2.05–2.12 Å
Bi ×1 at 0.2541 0.7363 0.7387; neighbours 6 O at 2.05–2.83 Å
Bi ×1 at 0.7606 0.5072 0.5056; neighbours 6 O at 2.10–2.78 Å
Bi ×1 at 0.4959 0.7282 0.4860; neighbours 6 O at 2.09–2.65 Å
Bi ×1 at 0.5120 0.2488 0.0159; neighbours 5 O at 2.05–2.64 Å
Bi ×1 at 0.0006 0.5013 0.2535; neighbours 6 O at 2.07–2.78 Å
Bi ×1 at 0.9847 0.0067 0.7470; neighbours 7 O at 2.15–2.86 Å
Bi ×1 at 0.2294 0.5238 0.9921; neighbours 4 O at 2.08–2.49 Å
Bi ×1 at 0.2296 0.9924 0.5236; neighbours 5 O at 2.08–2.90 Å
Bi ×1 at 0.7515 0.2458 0.7559; neighbours 5 O at 2.09–2.77 Å
Bi ×1 at 0.7500 0.7546 0.2482; neighbours 6 O at 2.09–2.80 Å
O ×1 at 0.7095 0.2044 0.5094; neighbours 4 Bi at 2.13–2.78 Å
O ×1 at 0.3038 0.4900 0.8028; neighbours 4 Bi at 2.13–2.75 Å
O ×1 at 0.7110 0.6918 0.9970; neighbours 4 Bi at 2.14–2.81 Å
O ×1 at 0.3078 0.0532 0.2641; neighbours 3 Bi at 2.11–2.86 Å
O ×1 at 0.2061 0.2585 0.4483; neighbours 4 Bi at 2.11–2.90 Å
O ×1 at 0.7825 0.5606 0.7519; neighbours 3 Bi at 2.15–2.45 Å
O ×1 at 0.7986 0.0468 0.2504; neighbours 4 Bi at 2.15–2.66 Å
O ×1 at 0.1595 0.6899 0.9090; neighbours 3 Bi at 2.17–2.34 Å
O ×1 at 0.4645 0.9519 0.9546; neighbours 4 Bi at 2.05–2.55 Å
O ×1 at 0.5059 0.4449 0.4440; neighbours 4 Bi at 2.10–2.66 Å
O ×1 at 0.6037 0.2378 0.2382; neighbours 3 Bi at 2.05–2.46 Å
O ×1 at 0.4854 0.6851 0.6849; neighbours 4 Bi at 2.09–2.86 Å
O ×1 at 0.0086 0.0546 0.0554; neighbours 4 Bi at 2.05–2.75 Å
O ×1 at 0.1645 0.9123 0.6935; neighbours 3 Bi at 2.18–2.32 Å
O ×1 at 0.2066 0.4490 0.2613; neighbours 3 Bi at 2.11–2.58 Å
O ×1 at 0.7842 0.7520 0.5463; neighbours 4 Bi at 2.15–2.76 Å
O ×1 at 0.7978 0.2490 0.0452; neighbours 4 Bi at 2.15–2.64 Å
O ×1 at 0.7070 0.5075 0.2029; neighbours 4 Bi at 2.12–2.76 Å
O ×1 at 0.3065 0.2629 0.0528; neighbours 3 Bi at 2.11–2.86 Å
O ×1 at 0.7088 0.9952 0.6919; neighbours 4 Bi at 2.12–2.81 Å
O ×1 at 0.2993 0.7988 0.4821; neighbours 4 Bi at 2.14–2.83 Å
O ×1 at 0.0002 0.2983 0.8038; neighbours 4 Bi at 2.08–2.80 Å
O ×1 at 0.9986 0.8026 0.3007; neighbours 4 Bi at 2.08–2.78 Å
O ×1 at 0.0076 0.0589 0.5498; neighbours 4 Bi at 2.07–2.80 Å
O ×1 at 0.0042 0.5474 0.0566; neighbours 4 Bi at 2.07–2.77 Å
Volume 670.6 Å³ per formula unit, formation energy -46.78 eV per formula unit